Relaxed crystal structures (computed, ±1.2 kcal/mol per atom)

Cs2MnH12S2O14
Space group P2_1/c (No. 14), 62 atoms in the conventional cell
Cell: a = 6.332 Å, b = 12.845 Å, c = 9.350 Å, β = 107.00 °
Cs ×4 at 0.6463 0.1444 0.8692
Mn ×2 at 0.0000 0.5000 0.0000
H ×4 at 0.6800 0.3975 0.7818
H ×4 at 0.9116 0.3680 0.7578
H ×4 at 0.0776 0.3998 0.2804
H ×4 at 0.0223 0.3135 0.1571
H ×4 at 0.6513 0.5644 0.0956
H ×4 at 0.6769 0.6436 0.9772
S ×4 at 0.2630 0.3567 0.6026
O ×4 at 0.3961 0.2668 0.5825
O ×4 at 0.2045 0.4220 0.4675
O ×4 at 0.3970 0.4195 0.7298
O ×4 at 0.0608 0.3195 0.6357
O ×4 at 0.8366 0.3847 0.8324
O ×4 at 0.9955 0.3866 0.1757
O ×4 at 0.6924 0.5695 0.0030
Volume 363.6 Å³ per formula unit, formation energy -1084 kcal/mol

---

CsMnH24S2O20
Space group P-1 (No. 2), 192 atoms in the conventional cell
Cell: a = 12.285 Å, b = 12.285 Å, c = 12.372 Å, α = 90.22 °, β = 90.03 °, γ = 90.31 °
Cs: neighbours 12 to 14 O at 3.19–4.04 Å
Mn: neighbours 6 O at 1.92–2.11 Å
H: neighbours 1 O at 0.97–1.01 Å
S: neighbours 4 O at 1.47 Å
O: neighbours 0 to 1 S at 1.47 Å, 0 to 1 Cs at 3.19–4.04 Å, 0 to 2 H at 0.97–1.01 Å, 0 to 1 Mn at 1.92–2.11 Å
Volume 466.8 Å³ per formula unit, formation energy -1446 kcal/mol

---

CsMnH5S2O10
Space group P1 (No. 1), 19 atoms in the conventional cell
Cell: a = 4.733 Å, b = 5.879 Å, c = 8.542 Å, α = 103.36 °, β = 96.51 °, γ = 94.00 °
Cs ×1 at 0.9996 0.0100 0.4971
Mn ×1 at 0.0071 0.0053 0.0052
H ×1 at 0.6207 0.2636 0.8608
H ×1 at 0.3693 0.7160 0.1496
H ×1 at 0.9256 0.3624 0.8466
H ×1 at 0.0515 0.6448 0.1623
H ×1 at 0.4979 0.5359 0.5183
S ×1 at 0.4327 0.6859 0.7690
S ×1 at 0.5724 0.3176 0.2339
O ×1 at 0.2764 0.8904 0.8163
O ×1 at 0.7404 0.1166 0.1851
O ×1 at 0.2709 0.4628 0.7547
O ×1 at 0.7344 0.5427 0.2436
O ×1 at 0.7044 0.7084 0.8733
O ×1 at 0.3152 0.2913 0.1136
O ×1 at 0.5001 0.6979 0.5971
O ×1 at 0.4901 0.3102 0.3953
O ×1 at 0.8118 0.2199 0.8492
O ×1 at 0.1824 0.7731 0.1499
Volume 228.6 Å³ per formula unit, formation energy -705 kcal/mol


Relaxed crystal structures (±0.05 eV/atom)

Cs2MnH12Se2O14
Space group P2_1/c (No. 14), 62 atoms in the conventional cell
Cell: a = 6.466 Å, b = 13.006 Å, c = 9.527 Å, β = 106.11 °
Cs ×4; neighbours 11 O at 3.04–4.01 Å
Mn ×2; neighbours 6 O at 2.14–2.20 Å
H ×4; neighbours 1 O at 0.98 Å
H ×4; neighbours 1 O at 0.98 Å
H ×4; neighbours 1 O at 0.98 Å
H ×4; neighbours 1 O at 0.98 Å
H ×4; neighbours 1 O at 0.98 Å
H ×4; neighbours 1 O at 0.98 Å
Se ×4; neighbours 4 O at 1.63 Å
O ×4; neighbours 1 Se at 1.64 Å, 1 Cs at 3.09 Å
O ×4; neighbours 1 Se at 1.63 Å, 3 Cs at 3.33–3.59 Å
O ×4; neighbours 2 H at 0.98 Å, 1 Mn at 2.19 Å, 1 Cs at 3.36 Å
O ×4; neighbours 2 H at 0.98 Å, 1 Mn at 2.20 Å, 1 Cs at 3.28 Å
O ×4; neighbours 1 Se at 1.64 Å, 2 Cs at 3.04–4.01 Å
O ×4; neighbours 2 H at 0.98 Å, 1 Mn at 2.14 Å, 1 Cs at 3.79 Å
O ×4; neighbours 1 Se at 1.64 Å, 2 Cs at 3.09–3.12 Å
Volume 384.9 Å³ per formula unit, formation energy -1.304 eV/atom

---

CsH4NO
Space group P2_1/c (No. 14), 56 atoms in the conventional cell
Cell: a = 4.359 Å, b = 18.315 Å, c = 8.012 Å, β = 90.19 °
Cs ×4; neighbours 5 O at 2.99–3.51 Å, 6 N at 3.37–3.71 Å
Cs ×4; neighbours 5 O at 2.93–3.42 Å, 6 N at 3.44–4.05 Å
H ×4; neighbours 1 N at 1.03 Å
H ×4; neighbours 1 N at 1.03 Å
H ×4; neighbours 1 N at 1.03 Å
H ×4; neighbours 1 O at 0.97 Å
H ×4; neighbours 1 N at 1.02 Å
H ×4; neighbours 1 N at 1.02 Å
H ×4; neighbours 1 N at 1.03 Å
H ×4; neighbours 1 O at 0.97 Å
N ×4; neighbours 3 H at 1.03 Å, 7 Cs at 3.37–4.05 Å
N ×4; neighbours 3 H at 1.02 Å, 5 Cs at 3.42–3.59 Å
O ×4; neighbours 1 H at 0.97 Å, 6 Cs at 2.99–3.46 Å
O ×4; neighbours 1 H at 0.97 Å, 4 Cs at 2.93–3.51 Å
Volume 79.9 Å³ per formula unit, formation energy -0.828 eV/atom

---

CsH4PN2O2
Space group P4_32_12 (No. 96), 40 atoms in the conventional cell
Cell: a = 5.552 Å, c = 15.299 Å
Cs ×4; neighbours 6 O at 3.09–3.16 Å, 8 N at 3.51–4.02 Å
P ×4; neighbours 2 O at 1.50 Å, 2 N at 1.68 Å
H ×8; neighbours 1 N at 1.02 Å
H ×8; neighbours 1 N at 1.02 Å
N ×8; neighbours 2 H at 1.02 Å, 1 P at 1.68 Å, 4 Cs at 3.51–4.02 Å
O ×8; neighbours 1 P at 1.50 Å, 3 Cs at 3.09–3.16 Å
Volume 117.9 Å³ per formula unit, formation energy -1.171 eV/atom

---

CsH5N2S2O6
Space group P2_12_12_1 (No. 19), 64 atoms in the conventional cell
Cell: a = 5.182 Å, b = 6.153 Å, c = 24.682 Å
Cs ×4; neighbours 9 O at 3.07–3.70 Å, 3 N at 3.60–3.98 Å
H ×4; neighbours 1 N at 1.02 Å
H ×4; neighbours 1 N at 1.05 Å
H ×4; neighbours 1 N at 1.03 Å
H ×4; neighbours 1 N at 1.03 Å
H ×4; neighbours 1 N at 1.02 Å
S ×4; neighbours 3 O at 1.45–1.47 Å, 1 N at 1.64 Å
S ×4; neighbours 3 O at 1.43 Å, 1 N at 1.75 Å
N ×4; neighbours 3 H at 1.03 Å, 1 S at 1.75 Å
N ×4; neighbours 2 H at 1.02 Å, 1 S at 1.64 Å, 3 Cs at 3.60–3.98 Å
O ×4; neighbours 1 S at 1.47 Å, 2 Cs at 3.23–3.27 Å
O ×4; neighbours 1 S at 1.45 Å, 3 Cs at 3.31–3.70 Å
O ×4; neighbours 1 S at 1.45 Å, 2 Cs at 3.12–3.22 Å
O ×4; neighbours 1 S at 1.43 Å, 1 Cs at 3.07 Å
O ×4; neighbours 1 S at 1.44 Å, 1 Cs at 3.13 Å
O ×4; neighbours 1 S at 1.44 Å
Volume 196.8 Å³ per formula unit, formation energy -1.132 eV/atom

---

Cs2SnH12N6
Space group P-3 (No. 147), 21 atoms in the conventional cell
Cell: a = 6.886 Å, c = 5.591 Å
Cs ×2; neighbours 12 N at 3.14–3.80 Å
Sn ×1; neighbours 6 N at 2.18 Å
H ×6; neighbours 1 N at 1.02 Å
H ×6; neighbours 1 N at 1.02 Å
N ×6; neighbours 2 H at 1.02 Å, 1 Sn at 2.18 Å, 4 Cs at 3.14–3.80 Å
Volume 229.6 Å³ per formula unit, formation energy -0.317 eV/atom

---

Cs3Y2H18N9
Space group P1 (No. 1), 64 atoms in the conventional cell
Cell: a = 9.290 Å, b = 9.296 Å, c = 9.298 Å, α = 94.15 °, β = 94.26 °, γ = 94.24 °
Cs: neighbours 6 to 7 N at 2.90–4.11 Å, 8 to 9 H at 2.99–3.39 Å
Y: neighbours 9 N at 2.25–2.84 Å
H: neighbours 0 to 1 N at 1.02 Å, 0 to 3 Cs at 2.99–3.39 Å
N: neighbours 0 to 2 H at 1.02 Å, 2 Y at 2.25–2.84 Å, 2 to 3 Cs at 2.90–4.11 Å, 0 to 2 N at 1.50–1.59 Å
Volume 398.1 Å³ per formula unit, formation energy -0.141 eV/atom

---

CsNa2H15O9
Space group Pca2_1 (No. 29), 108 atoms in the conventional cell
Cell: a = 13.650 Å, b = 6.003 Å, c = 12.318 Å
Cs ×4; neighbours 12 O at 3.22–3.99 Å
Na ×4; neighbours 6 O at 2.32–2.66 Å
Na ×4; neighbours 6 O at 2.26–2.50 Å
H ×4; neighbours 1 O at 0.97 Å
H ×4; neighbours 1 O at 0.97 Å
H ×4; neighbours 1 O at 0.96 Å
H ×4; neighbours 1 O at 0.99 Å
H ×4; neighbours 1 O at 0.98 Å
H ×4; neighbours 1 O at 0.99 Å
H ×4; neighbours 1 O at 0.99 Å
H ×4; neighbours 1 O at 0.99 Å
H ×4; neighbours 1 O at 0.98 Å
H ×4; neighbours 1 O at 1.00 Å
H ×4; neighbours 1 O at 0.99 Å
H ×4; neighbours 1 O at 0.99 Å
H ×4; neighbours 1 O at 0.99 Å
H ×4; neighbours 1 O at 0.99 Å
H ×4; neighbours 1 O at 0.99 Å
O ×4; neighbours 1 H at 0.97 Å, 1 Cs at 3.22 Å
O ×4; neighbours 1 H at 0.97 Å, 1 Cs at 3.24 Å
O ×4; neighbours 1 H at 0.96 Å, 1 Cs at 3.73 Å
O ×4; neighbours 2 H at 0.98 Å, 2 Na at 2.26–2.66 Å, 1 Cs at 3.22 Å
O ×4; neighbours 2 H at 0.99 Å, 2 Na at 2.32–2.46 Å, 1 Cs at 3.22 Å
O ×4; neighbours 2 H at 0.98 Å, 2 Na at 2.34–2.50 Å, 1 Cs at 3.37 Å
O ×4; neighbours 2 H at 0.99 Å, 2 Na at 2.31–2.49 Å, 2 Cs at 3.22–3.67 Å
O ×4; neighbours 2 H at 0.99 Å, 2 Na at 2.36–2.46 Å, 2 Cs at 3.35–3.57 Å
O ×4; neighbours 2 H at 0.99 Å, 2 Na at 2.35–2.41 Å, 2 Cs at 3.54–3.99 Å
Volume 252.3 Å³ per formula unit, formation energy -1.286 eV/atom

---

CsNa3H8P4O16
Space group Imm2 (No. 44), 64 atoms in the conventional cell
Cell: a = 7.741 Å, b = 14.322 Å, c = 6.900 Å
Cs ×2; neighbours 14 O at 3.06–3.83 Å
Na ×4; neighbours 6 O at 2.34–2.43 Å
Na ×2; neighbours 6 O at 2.35–2.53 Å
P ×8; neighbours 4 O at 1.47–1.61 Å
H ×8; neighbours 1 O at 0.97 Å
H ×8; neighbours 1 O at 0.97 Å
O ×4; neighbours 2 H at 0.97 Å, 1 Na at 2.34 Å, 1 Cs at 3.06 Å
O ×4; neighbours 2 H at 0.97 Å, 2 Na at 2.43–2.53 Å
O ×8; neighbours 1 P at 1.49 Å, 1 Na at 2.38 Å, 1 Cs at 3.83 Å
O ×8; neighbours 1 P at 1.47 Å, 2 Na at 2.34 Å, 1 Cs at 3.52 Å
O ×4; neighbours 2 P at 1.60 Å, 1 Cs at 3.21 Å
O ×4; neighbours 2 P at 1.61 Å, 1 Cs at 3.25 Å
Volume 382.5 Å³ per formula unit, formation energy -2.007 eV/atom